Crystal structure (calculated, ±1.2 kcal/mol per atom)

Ca4Ni
Space group P-1 (No. 2), 10 atoms in the conventional cell
Cell: a = 6.996 Å, b = 7.354 Å, c = 7.571 Å, α = 99.36 °, β = 95.62 °, γ = 113.59 °
Ca ×2 at 0.0554 0.2136 0.2338; neighbours 2 Ni at 2.82–3.11 Å, 11 Ca at 3.67–4.34 Å
Ca ×2 at 0.9663 0.6898 0.2555; neighbours 2 Ni at 2.85–2.89 Å, 9 Ca at 3.65–3.94 Å
Ca ×2 at 0.5714 0.2389 0.4201; neighbours 2 Ni at 2.87–3.15 Å, 10 Ca at 3.67–4.36 Å
Ca ×2 at 0.5039 0.2377 0.8997; neighbours 1 Ni at 3.03 Å, 11 Ca at 3.65–4.34 Å
Ni ×2 at 0.8159 0.9630 0.4515; neighbours 1 Ni at 2.42 Å, 7 Ca at 2.82–3.15 Å
Volume 173.2 Å³ per formula unit, formation energy 0 kcal/mol